Relaxed crystal structures (calculated, ±1.5 kcal/mol per atom)

TbMoFe11
Space group Imm2 (No. 44), 26 atoms in the conventional cell
Cell: a = 4.744 Å, b = 8.449 Å, c = 8.540 Å
Tb ×2 at 0.0000 0.5000 0.0054
Fe ×2 at 0.5000 0.5000 0.2313
Fe ×2 at 0.5000 0.5000 0.7716
Fe ×4 at 0.0000 0.2154 0.4986
Fe ×8 at 0.7509 0.2509 0.2510
Fe ×2 at 0.0000 0.5000 0.3587
Fe ×4 at 0.5000 0.6433 0.4991
Mo ×2 at 0.0000 0.5000 0.6340
Volume 171.2 Å³ per formula unit, formation energy 8 kcal/mol

---

Ti2MoFe
Space group P4/mmm (No. 123), 4 atoms in the conventional cell
Cell: a = 4.350 Å, c = 3.064 Å
Ti ×2 at 0.5000 0.0000 0.5000
Fe ×1 at 0.0000 0.0000 0.0000
Mo ×1 at 0.5000 0.5000 0.0000
Volume 58.0 Å³ per formula unit, formation energy -10 kcal/mol

---

UMo2Fe10
Space group Immm (No. 71), 26 atoms in the conventional cell
Cell: a = 4.733 Å, b = 8.442 Å, c = 8.612 Å
U ×2 at 0.5000 0.0000 0.5000
Fe ×8 at 0.7500 0.2500 0.7500
Fe ×4 at 0.5000 0.2964 0.0000
Fe ×4 at 0.0000 0.0000 0.7283
Fe ×4 at 0.0000 0.8544 0.0000
Mo ×4 at 0.5000 0.0000 0.1410
Volume 172.0 Å³ per formula unit, formation energy 16 kcal/mol

---

V2MoFe
Space group Immm (No. 71), 8 atoms in the conventional cell
Cell: a = 3.011 Å, b = 4.301 Å, c = 8.245 Å
V ×4 at 0.5000 0.0000 0.7482
Fe ×2 at 0.0000 0.0000 0.5000
Mo ×2 at 0.0000 0.0000 0.0000
Volume 53.4 Å³ per formula unit, formation energy -2 kcal/mol

---

YMoFe11
Space group Imm2 (No. 44), 26 atoms in the conventional cell
Cell: a = 4.745 Å, b = 8.444 Å, c = 8.538 Å
Y ×2 at 0.5000 0.5000 0.5056
Fe ×8 at 0.7491 0.7491 0.7511
Fe ×2 at 0.0000 0.5000 0.7313
Fe ×2 at 0.0000 0.5000 0.2717
Fe ×4 at 0.5000 0.7845 0.9987
Fe ×2 at 0.5000 0.5000 0.8586
Fe ×4 at 0.0000 0.3568 0.9991
Mo ×2 at 0.5000 0.5000 0.1334
Volume 171.0 Å³ per formula unit, formation energy 6 kcal/mol

---

Zr9Mo4Fe
Space group P6_3/mmc (No. 194), 28 atoms in the conventional cell
Cell: a = 8.738 Å, c = 8.426 Å
Zr ×12 at 0.7986 0.5973 0.9423
Zr ×6 at 0.4590 0.9180 0.7500
Fe ×2 at 0.6667 0.3333 0.7500
Mo ×6 at 0.1104 0.2209 0.7500
Mo ×2 at 0.0000 0.0000 0.0000
Volume 278.6 Å³ per formula unit, formation energy -22 kcal/mol

* * *

Relaxed crystal structures (±1.2 kcal/mol per atom)

### ZrMoFe
Space group Amm2 (No. 38), 24 atoms in the conventional cell
Cell: a = 8.474 Å, b = 5.179 Å, c = 8.951 Å
Zr ×4; neighbours 7 Fe at 2.99–3.04 Å, 5 Mo at 3.02–3.07 Å, 4 Zr at 3.10–3.17 Å
Zr ×4; neighbours 5 Fe at 2.96–3.07 Å, 7 Mo at 2.99–3.08 Å, 4 Zr at 3.15–3.32 Å
Fe ×4; neighbours 4 Mo at 2.51–2.69 Å, 2 Fe at 2.52 Å, 6 Zr at 3.00–3.07 Å
Fe ×4; neighbours 4 Fe at 2.52–2.62 Å, 2 Mo at 2.55–2.62 Å, 6 Zr at 2.96–3.04 Å
Mo ×2; neighbours 6 Fe at 2.51–2.62 Å, 6 Zr at 2.99–3.02 Å
Mo ×4; neighbours 4 Mo at 2.56–2.61 Å, 2 Fe at 2.69 Å, 6 Zr at 3.06–3.08 Å
Mo ×2; neighbours 4 Mo at 2.56–2.61 Å, 2 Fe at 2.68 Å, 6 Zr at 3.06 Å
Volume 49.1 Å³ per formula unit, formation energy -9 kcal/mol

---

### Fe4N
Space group R-3m (No. 166), 15 atoms in the conventional cell
Cell: a = 2.687 Å, c = 25.043 Å
Fe ×6; neighbours 12 Fe at 2.51–2.69 Å
Fe ×6; neighbours 3 N at 1.93 Å, 3 Fe at 2.56 Å
N ×3; neighbours 6 Fe at 1.93 Å
Volume 52.2 Å³ per formula unit, formation energy 17 kcal/mol

---

### Fe2N
Space group Pbcn (No. 60), 12 atoms in the conventional cell
Cell: a = 4.380 Å, b = 5.467 Å, c = 4.745 Å
Fe ×8; neighbours 3 N at 1.88–1.96 Å
N ×4; neighbours 6 Fe at 1.88–1.96 Å
Volume 28.4 Å³ per formula unit, formation energy 3 kcal/mol